Crystal structures (computed, ±0.05 eV/atom)

### HoCu2
Space group Imma (No. 74), 12 atoms in the conventional cell
Cell: a = 4.294 Å, b = 6.707 Å, c = 7.246 Å
Ho ×4 at 0.0000 0.7500 0.5447; neighbours 12 Cu at 2.93–3.08 Å, 8 Ho at 3.42–4.78 Å
Cu ×8 at 0.0000 0.9469 0.1650; neighbours 4 Cu at 2.48–2.64 Å, 6 Ho at 2.93–3.08 Å
Volume 52.2 Å³ per formula unit, formation energy -0.253 eV/atom

### NaGaZrSiS2O12
Space group Cc (No. 9), 216 atoms in the conventional cell
Cell: a = 15.034 Å, b = 8.630 Å, c = 22.414 Å, β = 90.22 °
Na ×4 at 0.0763 0.9539 0.5124; neighbours 5 O at 2.28–2.53 Å
Na ×4 at 0.1678 0.4914 0.8410; neighbours 6 O at 2.29–2.74 Å
Na ×4 at 0.3546 0.9966 0.1698; neighbours 5 O at 2.25–2.60 Å
Zr ×4 at 0.0033 0.9896 0.3585; neighbours 6 O at 1.90–2.20 Å
Zr ×4 at 0.1577 0.5124 0.6911; neighbours 6 O at 1.91–2.27 Å
Zr ×4 at 0.3365 0.9790 0.0183; neighbours 6 O at 1.97–2.16 Å
Ga ×4 at 0.4815 0.5193 0.6508; neighbours 5 O at 1.78–2.18 Å
Ga ×4 at 0.1487 0.4406 0.9852; neighbours 5 O at 1.80–2.06 Å
Ga ×4 at 0.3312 0.0020 0.3109; neighbours 6 O at 1.81–2.15 Å
Si ×4 at 0.4911 0.2019 0.2491; neighbours 4 O at 1.60–1.64 Å
Si ×4 at 0.0164 0.6885 0.5859; neighbours 4 O at 1.60–1.63 Å
Si ×4 at 0.1988 0.1514 0.9145; neighbours 4 O at 1.59–1.65 Å
S ×4 at 0.3528 0.6475 0.2489; neighbours 4 O at 1.46–1.48 Å
S ×4 at 0.1457 0.1278 0.2530; neighbours 4 O at 1.44–1.49 Å
S ×4 at 0.1633 0.2561 0.5750; neighbours 4 O at 1.44–1.48 Å
S ×4 at 0.3081 0.6664 0.5880; neighbours 4 O at 1.45–1.49 Å
S ×4 at 0.3235 0.7089 0.9079; neighbours 4 O at 1.44–1.49 Å
S ×4 at 0.4830 0.1285 0.9163; neighbours 4 O at 1.45–1.48 Å
O ×4 at 0.4999 0.3167 0.3058; neighbours 1 Si at 1.62 Å, 1 Zr at 1.90 Å
O ×4 at 0.4110 0.6102 0.2991; neighbours 1 S at 1.46 Å, 1 Zr at 2.18 Å
O ×4 at 0.1068 0.1020 0.3121; neighbours 1 S at 1.47 Å, 1 Zr at 2.11 Å
O ×4 at 0.4801 0.7020 0.6880; neighbours 1 Si at 1.61 Å, 1 Ga at 1.78 Å
O ×4 at 0.0894 0.9288 0.7056; neighbours 1 S at 1.44 Å, 1 Ga at 2.18 Å
O ×4 at 0.3947 0.3907 0.6916; neighbours 1 S at 1.47 Å, 1 Ga at 1.94 Å
O ×4 at 0.1876 0.3316 0.6320; neighbours 1 S at 1.48 Å, 1 Zr at 2.10 Å
O ×4 at 0.0696 0.5973 0.6389; neighbours 1 Si at 1.63 Å, 1 Zr at 1.91 Å
O ×4 at 0.2641 0.6392 0.6454; neighbours 1 S at 1.47 Å, 1 Zr at 2.19 Å
O ×4 at 0.1342 0.6292 0.0308; neighbours 1 S at 1.47 Å, 1 Ga at 1.93 Å
O ×4 at 0.2568 0.3932 0.0380; neighbours 1 S at 1.45 Å, 1 Ga at 2.05 Å
O ×4 at 0.0685 0.3214 0.0231; neighbours 1 Si at 1.62 Å, 1 Ga at 1.80 Å, 1 Na at 2.39 Å
O ×4 at 0.3621 0.8154 0.9532; neighbours 1 S at 1.49 Å, 1 Zr at 2.07 Å
O ×4 at 0.2348 0.0720 0.9759; neighbours 1 Si at 1.63 Å, 1 Zr at 1.97 Å, 1 Na at 2.53 Å
O ×4 at 0.4304 0.1085 0.9716; neighbours 1 S at 1.48 Å, 1 Zr at 2.09 Å
O ×4 at 0.3192 0.2114 0.3503; neighbours 1 S at 1.46 Å, 1 Ga at 2.02 Å
O ×4 at 0.4375 0.9310 0.3640; neighbours 1 S at 1.45 Å, 1 Ga at 2.08 Å
O ×4 at 0.2550 0.8944 0.3572; neighbours 1 Si at 1.59 Å, 1 Ga at 1.81 Å
O ×4 at 0.3879 0.4212 0.4043; neighbours 1 S at 1.48 Å, 1 Zr at 2.10 Å
O ×4 at 0.4997 0.7047 0.4109; neighbours 1 S at 1.47 Å, 1 Zr at 2.20 Å
O ×4 at 0.0954 0.9110 0.4118; neighbours 1 Si at 1.65 Å, 1 Zr at 1.95 Å, 1 Na at 2.31 Å
O ×4 at 0.0940 0.1434 0.5836; neighbours 1 S at 1.44 Å, 1 Na at 2.30 Å
O ×4 at 0.0122 0.8711 0.5987; neighbours 1 Si at 1.60 Å, 1 Ga at 1.79 Å, 1 Na at 2.28 Å
O ×4 at 0.3959 0.5948 0.5872; neighbours 1 S at 1.46 Å, 1 Ga at 2.02 Å
O ×4 at 0.0843 0.3965 0.7471; neighbours 1 Si at 1.64 Å, 1 Zr at 1.95 Å, 1 Na at 2.58 Å
O ×4 at 0.1565 0.7010 0.7497; neighbours 1 S at 1.49 Å, 1 Zr at 2.09 Å, 1 Na at 2.74 Å
O ×4 at 0.2695 0.4423 0.7540; neighbours 1 S at 1.48 Å, 1 Zr at 2.27 Å, 1 Na at 2.52 Å
O ×4 at 0.2375 0.6522 0.9250; neighbours 1 S at 1.44 Å, 1 Na at 2.56 Å
O ×4 at 0.1962 0.3380 0.9223; neighbours 1 Si at 1.62 Å, 1 Ga at 1.82 Å, 1 Na at 2.29 Å
O ×4 at 0.0673 0.5447 0.9227; neighbours 1 S at 1.47 Å, 1 Ga at 2.06 Å, 1 Na at 2.42 Å
O ×4 at 0.2455 0.8193 0.0545; neighbours 1 S at 1.47 Å, 1 Zr at 2.11 Å
O ×4 at 0.3184 0.1617 0.0833; neighbours 1 S at 1.49 Å, 1 Zr at 2.16 Å, 1 Na at 2.47 Å
O ×4 at 0.4198 0.8947 0.0812; neighbours 1 Si at 1.62 Å, 1 Zr at 2.02 Å, 1 Na at 2.39 Å
O ×4 at 0.4096 0.0837 0.2569; neighbours 1 Si at 1.60 Å, 1 Ga at 1.83 Å, 1 Na at 2.25 Å
O ×4 at 0.3341 0.8130 0.2484; neighbours 1 S at 1.46 Å, 1 Ga at 2.15 Å, 1 Na at 2.39 Å
O ×4 at 0.2339 0.0574 0.2493; neighbours 1 S at 1.46 Å, 1 Ga at 2.06 Å, 1 Na at 2.60 Å
Volume 242.3 Å³ per formula unit, formation energy -2.343 eV/atom

### LiAuI4
Space group P2_1/c (No. 14), 12 atoms in the conventional cell
Cell: a = 7.045 Å, b = 4.273 Å, c = 14.426 Å, β = 116.37 °
Li ×2 at 0.5000 0.5000 0.0000; neighbours 6 I at 2.94–2.99 Å
Au ×2 at 0.0000 0.0000 0.0000; neighbours 4 I at 2.63 Å
I ×4 at 0.8031 0.4904 0.6178; neighbours 1 Au at 2.63 Å, 2 Li at 2.94–2.99 Å
I ×4 at 0.3045 0.8441 0.6396; neighbours 1 Au at 2.64 Å, 1 Li at 2.98 Å
Volume 194.5 Å³ per formula unit, formation energy -0.482 eV/atom

### Zn2NiN2
Space group C2/m (No. 12), 20 atoms in the conventional cell
Cell: a = 11.150 Å, b = 3.572 Å, c = 7.288 Å, β = 122.42 °
Zn ×4 at 0.3419 0.0000 0.4924; neighbours 4 N at 1.95–2.37 Å
Zn ×4 at 0.9082 0.0000 0.2110; neighbours 3 N at 1.98 Å
Ni ×4 at 0.1190 0.5000 0.1188; neighbours 3 N at 1.83–1.89 Å, 1 Ni at 2.26 Å
N ×4 at 0.3060 0.5000 0.3652; neighbours 1 Ni at 1.89 Å, 4 Zn at 1.95–2.37 Å
N ×4 at 0.0266 0.5000 0.8215; neighbours 2 Ni at 1.83–1.89 Å, 3 Zn at 1.99–2.17 Å
Volume 61.3 Å³ per formula unit, formation energy 0.137 eV/atom

### BaAgAs
Space group P6_3/mmc (No. 194), 6 atoms in the conventional cell
Cell: a = 4.596 Å, c = 8.843 Å
Ba ×2 at 0.0000 0.0000 0.5000; neighbours 6 As at 3.45 Å, 6 Ag at 3.45 Å, 8 Ba at 4.42–4.60 Å
Ag ×2 at 0.3333 0.6667 0.7500; neighbours 3 As at 2.65 Å, 6 Ba at 3.45 Å
As ×2 at 0.6667 0.3333 0.7500; neighbours 3 Ag at 2.65 Å, 6 Ba at 3.45 Å
Volume 80.9 Å³ per formula unit, formation energy -0.926 eV/atom
Same arrangement of atoms: BaAgP, PrCuSi, BaAuP, LaPtP

### Ba10Ge7O3
Space group P-6m2 (No. 187), 20 atoms in the conventional cell
Cell: a = 11.858 Å, c = 4.945 Å
Ba ×3 at 0.2468 0.1234 0.0000; neighbours 6 Ge at 3.51–3.54 Å, 2 O at 3.56 Å, 1 Ba at 4.31 Å
Ba ×3 at 0.0908 0.5454 0.0000; neighbours 2 O at 2.65 Å, 4 Ge at 3.53 Å, 1 Ba at 4.36 Å
Ba ×3 at 0.6726 0.8363 0.5000; neighbours 2 O at 2.57 Å, 3 Ge at 3.36–3.44 Å
Ba ×1 at 0.6667 0.3333 0.0000; neighbours 12 Ge at 3.51 Å, 8 Ba at 4.31–4.94 Å
Ge ×6 at 0.6660 0.1228 0.5000; neighbours 2 Ge at 2.48–2.50 Å, 7 Ba at 3.44–3.53 Å
Ge ×1 at 0.0000 0.0000 0.5000; neighbours 9 Ba at 3.36–3.54 Å
O ×3 at 0.6040 0.8020 0.0000; neighbours 6 Ba at 2.57–3.56 Å
Volume 602.2 Å³ per formula unit, formation energy -1.266 eV/atom